## Crystal structures (calculated, ±0.03 eV per atom)

MgCu2V4S8
Space group R-3m (No. 166), 45 atoms in the conventional cell
Cell: a = 6.945 Å, c = 18.098 Å
Mg ×3 at 0.0000 0.0000 0.0000; neighbours 6 S at 2.56 Å
V ×9 at 0.5000 0.0000 0.0000; neighbours 6 S at 2.39–2.46 Å
V ×3 at 0.6667 0.3333 0.8333; neighbours 6 S at 2.46 Å
Cu ×6 at 0.3333 0.6667 0.8077; neighbours 4 S at 2.18–2.35 Å
S ×18 at 0.5072 0.4928 0.7486; neighbours 1 Cu at 2.35 Å, 3 V at 2.46 Å, 1 Mg at 2.56 Å
S ×6 at 0.0000 0.0000 0.7383; neighbours 1 Cu at 2.18 Å, 3 V at 2.39 Å
Volume 252.0 Å³ per formula unit, formation energy -14.69 eV per formula unit

MgCu2WS4
Space group Cm (No. 8), 16 atoms in the conventional cell
Cell: a = 7.549 Å, b = 7.657 Å, c = 6.314 Å, β = 111.91 °
Mg ×2 at 0.8214 0.0000 0.4198; neighbours 4 S at 2.48–2.58 Å
Cu ×4 at 0.7465 0.7486 0.9621; neighbours 4 S at 2.31–2.43 Å, 2 W at 2.71–2.75 Å
W ×2 at 0.0233 0.0000 0.0416; neighbours 4 S at 2.23–2.37 Å, 4 Cu at 2.71–2.75 Å
S ×4 at 0.5784 0.2425 0.2209; neighbours 1 W at 2.23 Å, 2 Cu at 2.42 Å, 1 Mg at 2.58 Å
S ×2 at 0.1357 0.0000 0.7426; neighbours 2 Cu at 2.32 Å, 1 W at 2.34 Å, 1 Mg at 2.48 Å
S ×2 at 0.7151 0.0000 0.7500; neighbours 2 Cu at 2.31 Å, 1 W at 2.37 Å, 1 Mg at 2.50 Å
Volume 169.3 Å³ per formula unit, formation energy -3.58 eV per formula unit

---

## Crystal structures (±0.05 eV/atom)

MgCu2WS4
Space group I-42m (No. 121), 16 atoms in the conventional cell
Cell: a = 5.750 Å, c = 9.258 Å
Mg ×2 at 0.5000 0.5000 0.0000; neighbours 4 S at 2.47 Å
Cu ×4 at 0.5000 0.0000 0.5000; neighbours 4 S at 2.39 Å
W ×2 at 0.0000 0.0000 0.0000; neighbours 4 S at 2.32 Å
S ×8 at 0.2609 0.7391 0.6362; neighbours 1 W at 2.32 Å, 2 Cu at 2.39 Å, 1 Mg at 2.47 Å
Volume 153.0 Å³ per formula unit, formation energy -0.449 eV/atom

MgCu2WS4
Space group I-4 (No. 82), 16 atoms in the conventional cell
Cell: a = 5.606 Å, c = 11.279 Å
Mg ×2 at 0.0000 0.0000 0.5000; neighbours 4 S at 2.44 Å
Cu ×4 at 0.5000 0.5000 0.2715; neighbours 4 S at 2.32–2.41 Å
W ×2 at 0.5000 0.0000 0.2500; neighbours 4 S at 2.32 Å
S ×8 at 0.7574 0.7684 0.3619; neighbours 1 W at 2.32 Å, 2 Cu at 2.32–2.41 Å, 1 Mg at 2.44 Å
Volume 177.2 Å³ per formula unit, formation energy -0.425 eV/atom

MgCu2WS4
Space group P-42m (No. 111), 8 atoms in the conventional cell
Cell: a = 5.721 Å, c = 4.824 Å
Mg ×1 at 0.5000 0.5000 0.0000; neighbours 4 S at 2.45 Å
Cu ×2 at 0.0000 0.5000 0.0000; neighbours 4 S at 2.39 Å
W ×1 at 0.0000 0.0000 0.0000; neighbours 4 S at 2.32 Å
S ×4 at 0.2406 0.7594 0.2635; neighbours 1 W at 2.32 Å, 2 Cu at 2.39 Å, 1 Mg at 2.45 Å
Volume 157.9 Å³ per formula unit, formation energy -0.440 eV/atom

MgCu2WS4
Space group Cm (No. 8), 16 atoms in the conventional cell
Cell: a = 7.533 Å, b = 7.804 Å, c = 7.047 Å, β = 121.87 °
Mg ×2 at 0.2429 0.5000 0.4794; neighbours 4 S at 2.40–2.47 Å
Cu ×4 at 0.2376 0.2499 0.9741; neighbours 4 S at 2.32–2.38 Å, 2 W at 2.74 Å
W ×2 at 0.5226 0.5000 0.0447; neighbours 4 S at 2.24–2.37 Å, 4 Cu at 2.74 Å
S ×4 at 0.1080 0.2544 0.2181; neighbours 1 W at 2.24 Å, 2 Cu at 2.38 Å, 1 Mg at 2.47 Å
S ×2 at 0.1611 0.5000 0.7661; neighbours 2 Cu at 2.32 Å, 1 W at 2.37 Å, 1 Mg at 2.40 Å
S ×2 at 0.6080 0.5000 0.7655; neighbours 2 Cu at 2.32 Å, 1 W at 2.37 Å, 1 Mg at 2.40 Å
Volume 175.9 Å³ per formula unit, formation energy -0.443 eV/atom

MgCu2Zr4S8
Space group R-3m (No. 166), 45 atoms in the conventional cell
Cell: a = 7.282 Å, c = 18.492 Å
Mg ×3 at 0.6667 0.3333 0.3333; neighbours 6 S at 2.60 Å
Zr ×9 at 0.1667 0.3333 0.3333; neighbours 6 S at 2.54–2.61 Å
Zr ×3 at 0.0000 0.0000 0.5000; neighbours 6 S at 2.61 Å
Cu ×6 at 0.6667 0.3333 0.4714; neighbours 4 S at 2.18–2.33 Å
S ×18 at 0.8331 0.1669 0.4167; neighbours 1 Cu at 2.33 Å, 1 Mg at 2.60 Å, 3 Zr at 2.61 Å
S ×6 at 0.3333 0.6667 0.4108; neighbours 1 Cu at 2.18 Å, 3 Zr at 2.54 Å
Volume 283.0 Å³ per formula unit, formation energy -1.448 eV/atom

Mg14CuSb
Space group P-6m2 (No. 187), 16 atoms in the conventional cell
Cell: a = 6.273 Å, c = 10.159 Å
Mg ×3 at 0.9959 0.4979 0.0000; neighbours 10 Mg at 3.05–3.18 Å, 2 Cu at 3.14 Å
Mg ×3 at 0.0006 0.5003 0.5000; neighbours 10 Mg at 3.11–3.21 Å, 2 Sb at 3.14 Å
Mg ×6 at 0.1646 0.8354 0.2395; neighbours 1 Cu at 3.02 Å, 10 Mg at 3.05–3.21 Å, 1 Sb at 3.19 Å
Mg ×2 at 0.6667 0.3333 0.2516; neighbours 12 Mg at 3.11–3.14 Å
Cu ×1 at 0.0000 0.0000 0.0000; neighbours 12 Mg at 3.02–3.14 Å
Sb ×1 at 0.0000 0.0000 0.5000; neighbours 12 Mg at 3.14–3.19 Å
Volume 346.2 Å³ per formula unit, formation energy -0.016 eV/atom

MgCuSb
Space group F-43m (No. 216), 12 atoms in the conventional cell
Cell: a = 6.157 Å
Mg ×4 at 0.0000 0.0000 0.0000; neighbours 4 Cu at 2.67 Å, 6 Sb at 3.08 Å
Cu ×4 at 0.2500 0.2500 0.7500; neighbours 4 Sb at 2.67 Å, 4 Mg at 2.67 Å
Sb ×4 at 0.0000 0.0000 0.5000; neighbours 4 Cu at 2.67 Å, 6 Mg at 3.08 Å
Volume 58.4 Å³ per formula unit, formation energy -0.374 eV/atom

MgScCu2
Space group Fm-3m (No. 225), 16 atoms in the conventional cell
Cell: a = 6.365 Å
Mg ×4 at 0.5000 0.0000 0.5000; neighbours 8 Cu at 2.76 Å, 6 Sc at 3.18 Å
Sc ×4 at 0.0000 0.0000 0.5000; neighbours 8 Cu at 2.76 Å, 6 Mg at 3.18 Å
Cu ×8 at 0.7500 0.2500 0.2500; neighbours 4 Sc at 2.76 Å, 4 Mg at 2.76 Å, 6 Cu at 3.18 Å
Volume 64.5 Å³ per formula unit, formation energy -0.184 eV/atom